## Crystal structures (computed, from a machine-learned potential, ±1.2 kcal/mol per atom)

### Mo3WTe4Se2S2
Space group P3m1 (No. 156), 12 atoms in the conventional cell
Cell: a = 3.351 Å, c = 36.084 Å
Te ×1 at 0.6667 0.3333 0.0443; neighbours 3 Mo at 2.68 Å
Te ×1 at 0.6667 0.3333 0.4188; neighbours 3 Mo at 2.69 Å
Te ×1 at 0.6667 0.3333 0.1477; neighbours 3 Mo at 2.69 Å
Te ×1 at 0.6667 0.3333 0.5222; neighbours 3 Mo at 2.69 Å
Mo ×1 at 0.3333 0.6667 0.0959; neighbours 6 Te at 2.68 Å, 6 Mo at 3.35 Å
Mo ×1 at 0.3333 0.6667 0.4705; neighbours 6 Te at 2.69 Å, 6 Mo at 3.35 Å
Mo ×1 at 0.6667 0.3333 0.2834; neighbours 6 Se at 2.54 Å
W ×1 at 0.6667 0.3333 0.6531; neighbours 6 S at 2.45 Å
Se ×1 at 0.3333 0.6667 0.3289; neighbours 3 Mo at 2.54 Å
Se ×1 at 0.3333 0.6667 0.2379; neighbours 3 Mo at 2.54 Å
S ×1 at 0.3333 0.6667 0.6948; neighbours 3 W at 2.45 Å
S ×1 at 0.3333 0.6667 0.6113; neighbours 3 W at 2.45 Å
Volume 350.9 Å³ per formula unit, formation energy -139 kcal/mol

### V2WRe
Space group Fm-3m (No. 225), 16 atoms in the conventional cell
Cell: a = 6.091 Å
V ×8 at 0.7500 0.7500 0.2500; neighbours 4 W at 2.64 Å, 4 Re at 2.64 Å, 6 V at 3.05 Å
Re ×4 at 0.5000 0.5000 0.5000; neighbours 8 V at 2.64 Å, 6 W at 3.05 Å
W ×4 at 0.0000 0.0000 0.0000; neighbours 8 V at 2.64 Å, 6 Re at 3.05 Å
Volume 56.5 Å³ per formula unit, formation energy -20 kcal/mol